# Crystal structures (calculated, machine-learned potential, ±0.7 kcal/mol per atom)

PbV3P4O17
Space group P2_12_12_1 (No. 19), 100 atoms in the conventional cell
Cell: a = 7.553 Å, b = 10.062 Å, c = 16.273 Å
V ×4 at 0.2137 0.3261 0.6528; neighbours 6 O at 1.61–2.19 Å
V ×4 at 0.2080 0.2516 0.0042; neighbours 6 O at 1.61–2.30 Å
V ×4 at 0.2152 0.1765 0.3503; neighbours 6 O at 1.61–2.19 Å
P ×4 at 0.6963 0.3642 0.1895; neighbours 4 O at 1.49–1.59 Å
P ×4 at 0.1947 0.6381 0.6882; neighbours 4 O at 1.49–1.59 Å
P ×4 at 0.2928 0.9364 0.0379; neighbours 4 O at 1.50–1.57 Å
P ×4 at 0.2037 0.5609 0.9618; neighbours 4 O at 1.49–1.57 Å
Pb ×4 at 0.4910 0.4364 0.8218; neighbours 8 O at 2.56–3.04 Å
O ×4 at 0.2117 0.2505 0.2343; neighbours 1 P at 1.52 Å, 1 V at 2.03 Å, 1 Pb at 2.67 Å
O ×4 at 0.7137 0.1113 0.4610; neighbours 1 P at 1.49 Å, 1 V at 1.96 Å
O ×4 at 0.2170 0.7488 0.2641; neighbours 1 P at 1.53 Å, 1 V at 2.03 Å, 1 Pb at 2.61 Å
O ×4 at 0.7539 0.3551 0.3866; neighbours 1 P at 1.52 Å, 1 V at 1.96 Å, 1 Pb at 3.04 Å
O ×4 at 0.4972 0.7283 0.5284; neighbours 2 V at 1.61–2.30 Å
O ×4 at 0.7531 0.8620 0.1153; neighbours 1 P at 1.52 Å, 1 V at 1.96 Å, 1 Pb at 2.90 Å
O ×4 at 0.7495 0.9172 0.5589; neighbours 1 P at 1.53 Å, 1 V at 1.98 Å, 1 Pb at 2.67 Å
O ×4 at 0.7403 0.4220 0.9401; neighbours 1 P at 1.52 Å, 1 V at 1.98 Å, 1 Pb at 2.70 Å
O ×4 at 0.2858 0.1136 0.4590; neighbours 1 P at 1.50 Å, 1 V at 1.95 Å
O ×4 at 0.4986 0.9305 0.0248; neighbours 2 P at 1.57 Å
O ×4 at 0.1911 0.1585 0.9007; neighbours 1 P at 1.49 Å, 1 V at 1.93 Å
O ×4 at 0.7182 0.5030 0.7107; neighbours 1 P at 1.52 Å, 1 V at 2.06 Å, 1 Pb at 2.58 Å
O ×4 at 0.5028 0.3302 0.6416; neighbours 2 V at 1.61–2.19 Å
O ×4 at 0.0001 0.6265 0.7245; neighbours 2 P at 1.59 Å
O ×4 at 0.3202 0.3350 0.0985; neighbours 1 P at 1.49 Å, 1 V at 1.94 Å
O ×4 at 0.7802 0.9969 0.2939; neighbours 1 P at 1.53 Å, 1 V at 2.04 Å, 1 Pb at 2.56 Å
O ×4 at 0.4977 0.6667 0.1664; neighbours 2 V at 1.61–2.19 Å
Volume 309.2 Å³ per formula unit, formation energy -1414 kcal/mol

Pb2VP2O9
Space group P2_1/c (No. 14), 56 atoms in the conventional cell
Cell: a = 9.795 Å, b = 9.015 Å, c = 8.743 Å, β = 101.16 °
V ×4 at 0.5649 0.0011 0.7561; neighbours 6 O at 1.61–2.36 Å
P ×4 at 0.9241 0.9502 0.7680; neighbours 4 O at 1.54 Å
P ×4 at 0.4658 0.7514 0.9954; neighbours 4 O at 1.53–1.54 Å
Pb ×4 at 0.2158 0.3575 0.3959; neighbours 7 O at 2.41–2.79 Å
Pb ×4 at 0.8588 0.1902 0.4818; neighbours 7 O at 2.30–3.02 Å
O ×4 at 0.9074 0.8777 0.6043; neighbours 1 P at 1.55 Å, 3 Pb at 2.44–3.02 Å
O ×4 at 0.6322 0.3501 0.1160; neighbours 1 P at 1.53 Å, 1 V at 2.01 Å, 1 Pb at 2.73 Å
O ×4 at 0.0573 0.8979 0.8792; neighbours 1 P at 1.54 Å, 2 Pb at 2.30–2.68 Å
O ×4 at 0.5988 0.9636 0.2835; neighbours 1 V at 1.61 Å, 1 Pb at 2.79 Å
O ×4 at 0.3687 0.8488 0.0730; neighbours 1 P at 1.54 Å, 1 V at 2.03 Å, 1 Pb at 2.61 Å
O ×4 at 0.4406 0.3511 0.5815; neighbours 1 P at 1.53 Å, 1 V at 1.97 Å, 1 Pb at 2.47 Å
O ×4 at 0.7948 0.9140 0.8367; neighbours 1 P at 1.54 Å, 1 V at 2.36 Å, 1 Pb at 2.41 Å
O ×4 at 0.5720 0.8365 0.6114; neighbours 1 P at 1.53 Å, 1 V at 1.96 Å, 1 Pb at 2.73 Å
O ×4 at 0.9409 0.1183 0.7470; neighbours 1 P at 1.54 Å, 3 Pb at 2.39–2.91 Å
Volume 189.4 Å³ per formula unit, formation energy -729 kcal/mol

PbVPO6
Space group Pnma (No. 62), 108 atoms in the conventional cell
Cell: a = 9.692 Å, b = 13.749 Å, c = 10.951 Å
V ×4 at 0.1198 0.2500 0.8175; neighbours 4 O at 1.63–1.83 Å
V ×8 at 0.7886 0.5189 0.5955; neighbours 6 O at 1.64–2.21 Å
P ×8 at 0.6038 0.4500 0.8259; neighbours 4 O at 1.52–1.56 Å
P ×4 at 0.7169 0.7500 0.7136; neighbours 4 O at 1.53–1.57 Å
Pb ×8 at 0.4118 0.6099 0.6231; neighbours 9 O at 2.49–2.91 Å
Pb ×4 at 0.0504 0.7500 0.5001; neighbours 6 O at 2.32–2.87 Å
O ×8 at 0.8217 0.0909 0.5422; neighbours 1 V at 1.65 Å, 2 Pb at 2.56–2.91 Å
O ×8 at 0.2399 0.4834 0.7314; neighbours 1 P at 1.53 Å, 1 V at 2.01 Å, 1 Pb at 2.68 Å
O ×8 at 0.3715 0.4672 0.4503; neighbours 1 V at 1.64 Å, 2 Pb at 2.49–2.75 Å
O ×8 at 0.8742 0.9143 0.4568; neighbours 1 P at 1.53 Å, 1 V at 1.96 Å, 1 Pb at 2.87 Å
O ×8 at 0.2025 0.1599 0.3279; neighbours 1 P at 1.53 Å, 1 V at 2.11 Å, 1 Pb at 2.59 Å
O ×4 at 0.5688 0.2500 0.5408; neighbours 1 V at 1.63 Å, 2 Pb at 2.64 Å
O ×8 at 0.5063 0.0288 0.1823; neighbours 1 P at 1.52 Å, 1 V at 2.21 Å, 1 Pb at 2.53 Å
O ×8 at 0.0503 0.3587 0.7442; neighbours 1 P at 1.56 Å, 1 V at 1.83 Å
O ×4 at 0.2742 0.2500 0.1435; neighbours 1 P at 1.57 Å, 3 Pb at 2.32–2.65 Å
O ×4 at 0.7875 0.2500 0.6844; neighbours 1 V at 1.63 Å, 1 Pb at 2.56 Å
O ×4 at 0.9347 0.2500 0.1762; neighbours 1 P at 1.53 Å, 2 Pb at 2.50 Å
Volume 121.6 Å³ per formula unit, formation energy -465 kcal/mol

Pb3VPO8
Space group R3m (No. 160), 39 atoms in the conventional cell
Cell: a = 5.543 Å, c = 20.201 Å
V ×3 at 0.3333 0.6667 0.2611; neighbours 4 O at 1.69–1.71 Å
P ×3 at 0.3333 0.6667 0.0693; neighbours 4 O at 1.54 Å
Pb ×3 at 0.0000 0.0000 0.2134; neighbours 10 O at 2.28–2.96 Å
Pb ×3 at 0.6667 0.3333 0.1305; neighbours 10 O at 2.40–2.87 Å
Pb ×3 at 0.0000 0.0000 0.0080; neighbours 6 O at 2.47–2.72 Å
O ×3 at 0.0000 0.0000 0.3264; neighbours 1 P at 1.54 Å, 1 Pb at 2.28 Å
O ×3 at 0.6667 0.3333 0.0116; neighbours 1 V at 1.69 Å, 1 Pb at 2.40 Å
O ×9 at 0.6371 0.8186 0.0949; neighbours 1 P at 1.55 Å, 4 Pb at 2.47–2.96 Å
O ×9 at 0.9981 0.4991 0.2319; neighbours 1 V at 1.71 Å, 4 Pb at 2.59–2.80 Å
Volume 179.2 Å³ per formula unit, formation energy -587 kcal/mol

Pb4VP3O14
Space group P2_1/c (No. 14), 176 atoms in the conventional cell
Cell: a = 13.388 Å, b = 13.802 Å, c = 13.244 Å, β = 91.49 °
V ×4 at 0.4525 0.6072 0.8684; neighbours 6 O at 1.63–2.18 Å
V ×4 at 0.0592 0.5925 0.6291; neighbours 6 O at 1.60–2.35 Å
P ×4 at 0.8484 0.5124 0.5561; neighbours 4 O at 1.53–1.56 Å
P ×4 at 0.6573 0.5211 0.9486; neighbours 4 O at 1.53–1.57 Å
P ×4 at 0.2577 0.7018 0.7358; neighbours 4 O at 1.52–1.56 Å
P ×4 at 0.0288 0.8482 0.5345; neighbours 4 O at 1.54 Å
P ×4 at 0.5373 0.3477 0.5670; neighbours 4 O at 1.53 Å
P ×4 at 0.7522 0.7706 0.7320; neighbours 4 O at 1.52–1.55 Å
Pb ×4 at 0.3569 0.4906 0.6213; neighbours 7 O at 2.27–3.01 Å
Pb ×4 at 0.4934 0.3098 0.8341; neighbours 7 O at 2.30–3.03 Å
Pb ×4 at 0.1674 0.4908 0.8577; neighbours 6 O at 2.32–2.99 Å
Pb ×4 at 0.6344 0.5424 0.6698; neighbours 8 O at 2.38–2.98 Å
Pb ×4 at 0.8697 0.5478 0.8343; neighbours 7 O at 2.38–2.79 Å
Pb ×4 at 0.2602 0.7435 0.9900; neighbours 8 O at 2.48–3.04 Å
Pb ×4 at 0.0157 0.7925 0.7753; neighbours 7 O at 2.29–2.99 Å
Pb ×4 at 0.7894 0.7458 0.4953; neighbours 7 O at 2.43–2.98 Å
O ×4 at 0.6859 0.5042 0.8388; neighbours 1 P at 1.53 Å, 2 Pb at 2.38–2.54 Å
O ×4 at 0.8101 0.4996 0.6637; neighbours 1 P at 1.54 Å, 2 Pb at 2.43–2.47 Å
O ×4 at 0.7642 0.5584 0.4909; neighbours 1 P at 1.54 Å, 3 Pb at 2.27–2.98 Å
O ×4 at 0.8827 0.4153 0.5134; neighbours 1 P at 1.53 Å, 1 V at 2.06 Å, 1 Pb at 3.04 Å
O ×4 at 0.1873 0.7694 0.7905; neighbours 1 P at 1.52 Å, 2 Pb at 2.32–2.82 Å
O ×4 at 0.7491 0.5720 0.0015; neighbours 1 P at 1.57 Å, 3 Pb at 2.32–2.79 Å
O ×4 at 0.1997 0.6263 0.6692; neighbours 1 P at 1.56 Å, 1 V at 2.00 Å, 1 Pb at 2.90 Å
O ×4 at 0.9321 0.5907 0.5586; neighbours 1 P at 1.56 Å, 1 V at 1.92 Å, 1 Pb at 2.98 Å
O ×4 at 0.6361 0.4239 0.9994; neighbours 1 P at 1.53 Å, 1 V at 2.18 Å, 1 Pb at 2.70 Å
O ×4 at 0.4450 0.4941 0.8331; neighbours 1 V at 1.63 Å, 2 Pb at 2.62–3.01 Å
O ×4 at 0.5571 0.2396 0.5488; neighbours 1 P at 1.54 Å, 1 V at 2.14 Å, 2 Pb at 2.51–3.03 Å
O ×4 at 0.0575 0.7605 0.6018; neighbours 1 P at 1.55 Å, 1 V at 2.35 Å, 1 Pb at 2.42 Å
O ×4 at 0.6297 0.4010 0.5268; neighbours 1 P at 1.55 Å, 3 Pb at 2.48–2.72 Å
O ×4 at 0.5303 0.3740 0.6795; neighbours 1 P at 1.54 Å, 3 Pb at 2.30–2.91 Å
O ×4 at 0.0711 0.4789 0.6516; neighbours 1 V at 1.60 Å, 2 Pb at 2.99 Å
O ×4 at 0.5056 0.6594 0.7697; neighbours 1 V at 1.67 Å, 2 Pb at 2.49–2.73 Å
O ×4 at 0.8383 0.8105 0.6674; neighbours 1 P at 1.55 Å, 3 Pb at 2.51–2.75 Å
O ×4 at 0.5694 0.5922 0.9566; neighbours 1 P at 1.54 Å, 1 V at 1.94 Å
O ×4 at 0.3144 0.6445 0.8203; neighbours 1 P at 1.55 Å, 1 V at 2.01 Å, 2 Pb at 2.74–2.94 Å
O ×4 at 0.3294 0.7534 0.6659; neighbours 1 P at 1.53 Å, 2 Pb at 2.48 Å
O ×4 at 0.1230 0.8862 0.4836; neighbours 1 P at 1.54 Å, 2 Pb at 2.46–2.56 Å
O ×4 at 0.9488 0.8190 0.4549; neighbours 1 P at 1.54 Å, 3 Pb at 2.43–2.99 Å
O ×4 at 0.0134 0.6292 0.7438; neighbours 1 V at 1.73 Å, 2 Pb at 2.29–2.55 Å
O ×4 at 0.4409 0.3819 0.5128; neighbours 1 P at 1.53 Å, 2 Pb at 2.38–2.80 Å
O ×4 at 0.9890 0.9289 0.6040; neighbours 1 P at 1.55 Å, 3 Pb at 2.33–2.96 Å
O ×4 at 0.6831 0.7125 0.6593; neighbours 1 P at 1.54 Å, 3 Pb at 2.44–2.72 Å
O ×4 at 0.7989 0.7047 0.8141; neighbours 1 P at 1.54 Å, 2 Pb at 2.38–2.50 Å
O ×4 at 0.6939 0.8530 0.7787; neighbours 1 P at 1.52 Å, 2 Pb at 2.42–2.95 Å
Volume 305.8 Å³ per formula unit, formation energy -1081 kcal/mol

Pb2V3P4O17
Space group C2/c (No. 15), 208 atoms in the conventional cell
Cell: a = 17.696 Å, b = 18.023 Å, c = 9.338 Å, β = 116.92 °
V ×8 at 0.7472 0.1903 0.7474; neighbours 6 O at 1.95–2.06 Å
V ×8 at 0.5525 0.2102 0.0544; neighbours 5 O at 1.59–2.02 Å
V ×4 at 0.5000 0.9445 0.7500; neighbours 6 O at 1.93–2.04 Å
V ×4 at 0.5000 0.4389 0.7500; neighbours 6 O at 1.95–2.10 Å
P ×8 at 0.4162 0.0788 0.8698; neighbours 4 O at 1.51–1.55 Å
P ×8 at 0.8880 0.9434 0.3412; neighbours 4 O at 1.53–1.55 Å
P ×8 at 0.6385 0.6992 0.3626; neighbours 4 O at 1.51–1.55 Å
P ×8 at 0.6675 0.8344 0.8505; neighbours 4 O at 1.50–1.58 Å
Pb ×8 at 0.3873 0.3747 0.9787; neighbours 8 O at 2.50–3.02 Å
Pb ×8 at 0.7302 0.9755 0.4678; neighbours 6 O at 2.36–2.95 Å
O ×8 at 0.6739 0.8916 0.2411; neighbours 1 P at 1.55 Å, 1 V at 1.95 Å, 1 Pb at 2.42 Å
O ×8 at 0.4158 0.9509 0.5210; neighbours 1 P at 1.51 Å, 1 V at 1.98 Å, 1 Pb at 2.95 Å
O ×8 at 0.4151 0.6328 0.2392; neighbours 1 P at 1.55 Å, 1 V at 1.95 Å, 1 Pb at 2.50 Å
O ×8 at 0.2095 0.8315 0.0167; neighbours 1 P at 1.52 Å, 1 V at 2.02 Å, 1 Pb at 2.78 Å
O ×8 at 0.1722 0.9985 0.1352; neighbours 1 P at 1.54 Å, 2 Pb at 2.36–2.54 Å
O ×8 at 0.9189 0.9794 0.2264; neighbours 1 P at 1.55 Å, 1 V at 2.00 Å, 1 Pb at 2.84 Å
O ×8 at 0.4216 0.0148 0.7660; neighbours 1 P at 1.54 Å, 1 V at 1.93 Å, 1 Pb at 2.59 Å
O ×8 at 0.5367 0.4260 0.9965; neighbours 1 P at 1.53 Å, 1 V at 2.10 Å, 1 Pb at 2.73 Å
O ×8 at 0.3291 0.2244 0.2711; neighbours 1 P at 1.57 Å, 2 V at 2.00–2.06 Å
O ×8 at 0.8378 0.8748 0.2489; neighbours 1 P at 1.54 Å, 1 V at 1.98 Å, 1 Pb at 3.02 Å
O ×8 at 0.4846 0.8642 0.4031; neighbours 1 P at 1.51 Å, 1 V at 1.92 Å
O ×8 at 0.6803 0.7975 0.0038; neighbours 1 P at 1.50 Å, 1 V at 2.05 Å
O ×8 at 0.6732 0.7305 0.2508; neighbours 1 P at 1.54 Å, 1 V at 1.95 Å, 1 Pb at 2.69 Å
O ×8 at 0.2715 0.1024 0.1253; neighbours 1 P at 1.51 Å, 2 Pb at 2.44–2.56 Å
O ×8 at 0.4145 0.2441 0.6043; neighbours 1 P at 1.51 Å, 1 V at 1.92 Å
O ×8 at 0.4953 0.2725 0.0785; neighbours 1 V at 1.59 Å, 1 Pb at 2.51 Å
O ×8 at 0.4260 0.8602 0.7623; neighbours 1 P at 1.58 Å, 2 V at 2.02–2.04 Å
Volume 331.9 Å³ per formula unit, formation energy -1456 kcal/mol

ZnPbVP2O9
Space group Pbca (No. 61), 112 atoms in the conventional cell
Cell: a = 8.709 Å, b = 9.075 Å, c = 18.047 Å
V ×8 at 0.0023 0.6649 0.2865; neighbours 6 O at 1.60–2.37 Å
Zn ×8 at 0.1998 0.4127 0.4121; neighbours 5 O at 1.92–2.35 Å
P ×8 at 0.2511 0.9120 0.2590; neighbours 4 O at 1.52–1.56 Å
P ×8 at 0.4522 0.2989 0.9783; neighbours 4 O at 1.52–1.56 Å
Pb ×8 at 0.1885 0.5155 0.0865; neighbours 6 O at 2.44–2.79 Å
O ×8 at 0.0617 0.1633 0.0859; neighbours 1 P at 1.54 Å, 1 V at 2.37 Å, 1 Pb at 2.56 Å
O ×8 at 0.1493 0.3243 0.2058; neighbours 1 P at 1.52 Å, 1 V at 1.96 Å, 1 Pb at 2.79 Å
O ×8 at 0.3159 0.4084 0.9785; neighbours 1 P at 1.55 Å, 1 Zn at 2.02 Å, 1 Pb at 2.44 Å
O ×8 at 0.0310 0.6580 0.1990; neighbours 1 V at 1.60 Å, 1 Pb at 2.77 Å
O ×8 at 0.3874 0.1404 0.9677; neighbours 1 P at 1.56 Å, 1 Zn at 1.98 Å, 1 Pb at 2.51 Å
O ×8 at 0.3462 0.0061 0.3145; neighbours 1 P at 1.56 Å, 1 Zn at 2.00 Å, 1 V at 2.02 Å
O ×8 at 0.5283 0.2980 0.0540; neighbours 1 P at 1.52 Å, 1 Zn at 1.92 Å
O ×8 at 0.1576 0.0105 0.2074; neighbours 1 P at 1.53 Å, 1 V at 1.98 Å, 1 Pb at 2.56 Å
O ×8 at 0.1596 0.8156 0.3125; neighbours 1 P at 1.53 Å, 1 V at 1.99 Å, 1 Zn at 2.35 Å
Volume 178.3 Å³ per formula unit, formation energy -753 kcal/mol

ZnPbP2O7
Space group P2_1/c (No. 14), 44 atoms in the conventional cell
Cell: a = 5.300 Å, b = 8.254 Å, c = 13.832 Å, β = 112.37 °
Zn ×4 at 0.7259 0.8509 0.8939; neighbours 5 O at 2.00–2.11 Å
P ×4 at 0.6580 0.3005 0.4810; neighbours 4 O at 1.52–1.60 Å
P ×4 at 0.5839 0.0359 0.3363; neighbours 4 O at 1.51–1.59 Å
Pb ×4 at 0.0152 0.8272 0.2207; neighbours 8 O at 2.41–2.84 Å
O ×4 at 0.8193 0.0633 0.3017; neighbours 1 P at 1.51 Å, 2 Pb at 2.41–2.65 Å
O ×4 at 0.5243 0.8592 0.3469; neighbours 1 P at 1.51 Å, 1 Zn at 2.01 Å, 1 Pb at 2.61 Å
O ×4 at 0.3236 0.1188 0.2634; neighbours 1 P at 1.53 Å, 1 Zn at 2.11 Å, 2 Pb at 2.56–2.84 Å
O ×4 at 0.7166 0.4006 0.3991; neighbours 1 P at 1.53 Å, 1 Zn at 2.05 Å, 1 Pb at 2.63 Å
O ×4 at 0.8858 0.1863 0.0883; neighbours 1 P at 1.52 Å, 1 Zn at 2.00 Å, 1 Pb at 2.75 Å
O ×4 at 0.6650 0.3861 0.9496; neighbours 2 P at 1.59 Å
O ×4 at 0.3744 0.1663 0.9789; neighbours 1 P at 1.52 Å, 1 Zn at 2.03 Å, 1 Pb at 2.75 Å
Volume 139.9 Å³ per formula unit, formation energy -577 kcal/mol